Crystal structures (computed, ±0.05 eV/atom)

### TbMo2Fe10
Space group Immm (No. 71), 26 atoms in the conventional cell
Cell: a = 4.776 Å, b = 8.528 Å, c = 8.585 Å
Tb ×2 at 0.0000 0.0000 0.0000; neighbours 18 Fe at 3.00–3.25 Å, 2 Mo at 3.08 Å, 2 Tb at 4.78 Å
Fe ×8 at 0.2500 0.2500 0.2500; neighbours 8 Fe at 2.39–2.62 Å, 2 Mo at 2.62 Å, 2 Tb at 3.25 Å
Fe ×4 at 0.5000 0.7875 0.0000; neighbours 8 Fe at 2.48–2.69 Å, 2 Mo at 2.73 Å, 2 Tb at 3.00 Å
Fe ×4 at 0.0000 0.5000 0.7276; neighbours 8 Fe at 2.45–2.66 Å, 2 Mo at 2.64 Å, 2 Tb at 3.09 Å
Fe ×4 at 0.0000 0.3566 0.0000; neighbours 9 Fe at 2.44–2.69 Å, 4 Mo at 2.94 Å, 1 Tb at 3.04 Å
Mo ×4 at 0.5000 0.5000 0.1407; neighbours 1 Mo at 2.42 Å, 12 Fe at 2.62–2.94 Å, 1 Tb at 3.08 Å
Volume 174.8 Å³ per formula unit, formation energy 0.029 eV/atom

### LiTa2Te4Br10O
Space group P1 (No. 1), 18 atoms in the conventional cell
Cell: a = 6.820 Å, b = 8.973 Å, c = 9.228 Å, α = 80.62 °, β = 84.62 °, γ = 74.83 °
Li ×1 at 0.6413 0.3638 0.9846; neighbours 4 Br at 2.47–2.90 Å, 2 Te at 3.06–3.26 Å
Ta ×1 at 0.5014 0.3699 0.3826; neighbours 1 O at 1.85 Å, 5 Br at 2.44–2.70 Å
Ta ×1 at 0.5127 0.6623 0.6310; neighbours 1 O at 1.92 Å, 5 Br at 2.44–2.60 Å
Te ×1 at 0.9266 0.8172 0.0172; neighbours 2 Te at 2.72 Å
Te ×1 at 0.1231 0.1853 0.9832; neighbours 2 Te at 2.73–2.76 Å, 1 Li at 3.26 Å
Te ×1 at 0.1893 0.9087 0.1671; neighbours 2 Te at 2.72 Å
Te ×1 at 0.8655 0.0892 0.8258; neighbours 2 Te at 2.73–2.76 Å, 1 Li at 3.06 Å
Br ×1 at 0.4967 0.1818 0.1835; neighbours 1 Li at 2.56 Å, 1 Ta at 2.70 Å
Br ×1 at 0.6479 0.5388 0.1652; neighbours 1 Li at 2.48 Å, 1 Ta at 2.60 Å
Br ×1 at 0.1543 0.5263 0.3002; neighbours 1 Ta at 2.53 Å
Br ×1 at 0.8533 0.2133 0.4229; neighbours 1 Ta at 2.47 Å
Br ×1 at 0.6807 0.8087 0.4347; neighbours 1 Ta at 2.44 Å
Br ×1 at 0.3488 0.2000 0.5672; neighbours 1 Ta at 2.44 Å
Br ×1 at 0.1669 0.8089 0.5712; neighbours 1 Ta at 2.45 Å
Br ×1 at 0.8529 0.4838 0.7229; neighbours 1 Ta at 2.58 Å, 1 Li at 2.90 Å
Br ×1 at 0.3436 0.4984 0.8392; neighbours 1 Li at 2.47 Å, 1 Ta at 2.60 Å
Br ×1 at 0.5330 0.8407 0.8135; neighbours 1 Ta at 2.54 Å
O ×1 at 0.5120 0.5100 0.5065; neighbours 2 Ta at 1.85–1.92 Å
Volume 536.9 Å³ per formula unit, formation energy -0.961 eV/atom

### MgB3O13
Space group P2_1/c (No. 14), 68 atoms in the conventional cell
Cell: a = 5.480 Å, b = 13.128 Å, c = 11.984 Å, β = 91.13 °
Mg ×4 at 0.4624 0.3697 0.9228; neighbours 6 O at 1.98–2.28 Å
B ×4 at 0.0195 0.3915 0.8443; neighbours 3 O at 1.31–1.46 Å
B ×4 at 0.1872 0.5472 0.7940; neighbours 4 O at 1.41–1.59 Å
B ×4 at 0.7858 0.5418 0.8677; neighbours 3 O at 1.32–1.41 Å
O ×4 at 0.7804 0.2817 0.5786; neighbours 1 O at 1.20 Å
O ×4 at 0.1225 0.3206 0.9062; neighbours 1 B at 1.31 Å, 1 Mg at 1.98 Å
O ×4 at 0.7845 0.4358 0.8721; neighbours 2 B at 1.39–1.46 Å, 1 Mg at 2.07 Å
O ×4 at 0.1370 0.4441 0.7613; neighbours 2 B at 1.38–1.43 Å
O ×4 at 0.2867 0.6132 0.7134; neighbours 1 B at 1.41 Å
O ×4 at 0.9767 0.5978 0.8405; neighbours 2 B at 1.32–1.45 Å
O ×4 at 0.5763 0.5935 0.9053; neighbours 1 B at 1.41 Å, 1 O at 1.45 Å, 1 Mg at 2.13 Å
O ×4 at 0.3724 0.5234 0.8949; neighbours 1 O at 1.45 Å, 1 B at 1.59 Å, 1 Mg at 2.10 Å
O ×4 at 0.2012 0.0763 0.0152; neighbours 1 O at 1.26 Å
O ×4 at 0.6535 0.2297 0.9965; neighbours 1 O at 1.20 Å, 1 Mg at 2.28 Å
O ×4 at 0.2538 0.0826 0.9136; neighbours 2 O at 1.26 Å
O ×4 at 0.4233 0.2861 0.7701; neighbours 1 Mg at 2.14 Å
O ×4 at 0.3235 0.4987 0.3663; neighbours 1 O at 1.27 Å
Volume 215.5 Å³ per formula unit, formation energy -1.090 eV/atom

### NbHO3
Space group P1 (No. 1), 20 atoms in the conventional cell
Cell: a = 6.557 Å, b = 6.569 Å, c = 6.609 Å, α = 109.33 °, β = 110.47 °, γ = 108.26 °
Nb ×1 at 0.0215 0.4918 0.0034; neighbours 6 O at 1.85–2.12 Å
Nb ×1 at 0.5268 0.0431 0.0456; neighbours 6 O at 1.83–2.19 Å
Nb ×1 at 0.0044 0.9813 0.5210; neighbours 6 O at 1.78–2.11 Å
Nb ×1 at 0.4745 0.5098 0.5173; neighbours 6 O at 1.81–2.10 Å
H ×1 at 0.4699 0.2651 0.7461; neighbours 1 O at 1.02 Å
H ×1 at 0.5327 0.7137 0.2559; neighbours 1 O at 1.00 Å
H ×1 at 0.8430 0.8018 0.0528; neighbours 1 O at 0.98 Å
H ×1 at 0.8115 0.3730 0.5504; neighbours 1 O at 0.98 Å
O ×1 at 0.6796 0.2663 0.9559; neighbours 2 Nb at 1.89–2.11 Å
O ×1 at 0.3077 0.7181 0.0469; neighbours 2 Nb at 1.85–2.17 Å
O ×1 at 0.3292 0.2578 0.6092; neighbours 1 H at 1.02 Å, 2 Nb at 2.03–2.04 Å
O ×1 at 0.6589 0.7176 0.3981; neighbours 1 H at 1.00 Å, 2 Nb at 2.03–2.07 Å
O ×1 at 0.9550 0.7789 0.1774; neighbours 1 H at 0.98 Å, 2 Nb at 2.06–2.12 Å
O ×1 at 0.0045 0.2070 0.7949; neighbours 2 Nb at 1.86–1.92 Å
O ×1 at 0.4161 0.2184 0.2141; neighbours 2 Nb at 1.83–2.07 Å
O ×1 at 0.5881 0.7702 0.8138; neighbours 2 Nb at 1.81–2.19 Å
O ×1 at 0.1885 0.8862 0.6969; neighbours 2 Nb at 1.78–2.17 Å
O ×1 at 0.8066 0.1125 0.3186; neighbours 2 Nb at 1.86–2.11 Å
O ×1 at 0.1878 0.5029 0.3160; neighbours 2 Nb at 1.86–1.93 Å
O ×1 at 0.7995 0.4874 0.6805; neighbours 1 H at 0.98 Å, 2 Nb at 2.10 Å
Volume 55.0 Å³ per formula unit, formation energy -2.273 eV/atom

### Y2CuAg
Space group Fm-3m (No. 225), 16 atoms in the conventional cell
Cell: a = 7.077 Å
Y ×8 at 0.7500 0.2500 0.2500; neighbours 4 Ag at 3.06 Å, 4 Cu at 3.06 Å, 6 Y at 3.54 Å
Cu ×4 at 0.5000 0.0000 0.0000; neighbours 8 Y at 3.06 Å
Ag ×4 at 0.5000 0.0000 0.5000; neighbours 8 Y at 3.06 Å
Volume 88.6 Å³ per formula unit, formation energy -0.243 eV/atom
Same arrangement of atoms: LiHo2Al, Er2IrNi, Pm2ZnTl, Pr2AgCd

### KGdMo2O8
Space group C2/c (No. 15), 48 atoms in the conventional cell
Cell: a = 10.604 Å, b = 10.283 Å, c = 7.733 Å, β = 131.21 °
K ×4 at 0.0000 0.1948 0.2500; neighbours 12 O at 2.74–3.21 Å
Gd ×4 at 0.0000 0.7697 0.2500; neighbours 8 O at 2.28–2.58 Å
Mo ×8 at 0.8055 0.4970 0.2581; neighbours 6 O at 1.74–2.50 Å
O ×8 at 0.8102 0.4165 0.0643; neighbours 2 Mo at 1.74–2.50 Å, 2 K at 2.74 Å
O ×8 at 0.2666 0.6577 0.3730; neighbours 1 Mo at 1.82 Å, 2 Gd at 2.38–2.58 Å, 1 K at 3.21 Å
O ×8 at 0.0264 0.6072 0.4729; neighbours 2 Mo at 1.94–2.10 Å, 1 Gd at 2.28 Å, 1 K at 3.10 Å
O ×8 at 0.6258 0.4277 0.1918; neighbours 1 Mo at 1.76 Å, 1 Gd at 2.33 Å, 2 K at 3.01–3.21 Å
Volume 158.6 Å³ per formula unit, formation energy -2.554 eV/atom

### SmGdB12
Space group P4/mmm (No. 123), 14 atoms in the conventional cell
Cell: a = 5.809 Å, c = 4.107 Å
Sm ×1 at 0.0000 0.0000 0.0000; neighbours 24 B at 3.02 Å, 2 Sm at 4.11 Å, 4 Gd at 4.11 Å
Gd ×1 at 0.5000 0.5000 0.0000; neighbours 24 B at 3.02 Å, 2 Gd at 4.11 Å, 4 Sm at 4.11 Å
B ×4 at 0.5000 0.0000 0.1996; neighbours 5 B at 1.64–1.75 Å, 2 Gd at 3.02 Å, 2 Sm at 3.02 Å
B ×8 at 0.6503 0.1501 0.5000; neighbours 5 B at 1.64–1.75 Å, 2 Sm at 3.02 Å, 2 Gd at 3.02 Å
Volume 138.6 Å³ per formula unit, formation energy -0.492 eV/atom
Same arrangement of atoms: CeEuB12, PrSmB12, EuTmB12

### Nd9Ti10O30
Space group P1 (No. 1), 98 atoms in the conventional cell
Cell: a = 7.774 Å, b = 9.473 Å, c = 17.347 Å, α = 89.85 °, β = 89.15 °, γ = 66.16 °
Nd: neighbours 10 to 11 O at 2.34–3.29 Å
Ti: neighbours 6 O at 1.90–2.06 Å
O: neighbours 2 Ti at 1.90–2.06 Å, 2 to 4 Nd at 2.34–3.29 Å
Volume 584.2 Å³ per formula unit, formation energy -3.521 eV/atom